## Relaxed crystal structures (computed, from a machine-learned potential, ±0.03 eV/atom)

LiFe6O4F8
Space group P1 (No. 1), 19 atoms in the conventional cell
Cell: a = 5.659 Å, b = 5.688 Å, c = 7.647 Å, α = 68.59 °, β = 69.91 °, γ = 70.16 °
Li ×1 at 0.0141 0.5029 0.4985
Fe ×1 at 0.3242 0.3664 0.1440
Fe ×1 at 0.6666 0.6541 0.3142
Fe ×1 at 0.3883 0.3068 0.6764
Fe ×1 at 0.6271 0.6793 0.8511
Fe ×1 at 0.9867 0.0231 0.4939
Fe ×1 at 0.9806 0.0242 0.9963
O ×1 at 0.6638 0.0062 0.6616
O ×1 at 0.9744 0.3602 0.3227
O ×1 at 0.2775 0.7177 0.9876
O ×1 at 0.6837 0.3223 0.0064
F ×1 at 0.3707 0.9672 0.3367
F ×1 at 0.0845 0.6354 0.6573
F ×1 at 0.0945 0.1424 0.6750
F ×1 at 0.7466 0.7853 0.0209
F ×1 at 0.3964 0.4443 0.3675
F ×1 at 0.2419 0.2339 0.9706
F ×1 at 0.6257 0.5558 0.6258
F ×1 at 0.9256 0.8663 0.3186
Volume 208.7 Å³ per formula unit, formation energy -2.198 eV/atom

LiFe3OF5
Space group P1 (No. 1), 20 atoms in the conventional cell
Cell: a = 6.038 Å, b = 6.051 Å, c = 6.171 Å, α = 90.98 °, β = 92.50 °, γ = 91.01 °
Li ×1 at 0.5102 0.4923 0.5038
Li ×1 at 0.0096 0.0041 0.0085
Fe ×1 at 0.9111 0.7276 0.4417
Fe ×1 at 0.5408 0.0622 0.2382
Fe ×1 at 0.2694 0.5894 0.0772
Fe ×1 at 0.7669 0.4371 0.9072
Fe ×1 at 0.4272 0.9272 0.7602
Fe ×1 at 0.0584 0.2597 0.5466
O ×1 at 0.3255 0.9058 0.0584
O ×1 at 0.8301 0.4647 0.6029
F ×1 at 0.9076 0.6948 0.0983
F ×1 at 0.8887 0.0630 0.3132
F ×1 at 0.5661 0.4021 0.1789
F ×1 at 0.5766 0.8208 0.4813
F ×1 at 0.3882 0.1860 0.5298
F ×1 at 0.2048 0.5495 0.3984
F ×1 at 0.7037 0.0895 0.9071
F ×1 at 0.4479 0.5698 0.7958
F ×1 at 0.0740 0.9370 0.6726
F ×1 at 0.0932 0.3176 0.9799
Volume 112.6 Å³ per formula unit, formation energy -2.310 eV/atom

Li4FeOF5
Space group Cc (No. 9), 44 atoms in the conventional cell
Cell: a = 5.103 Å, b = 8.670 Å, c = 9.481 Å, β = 99.05 °
Li ×4 at 0.4738 0.5812 0.2690
Li ×4 at 0.0083 0.5674 0.7564
Li ×4 at 0.7353 0.4246 0.4951
Li ×4 at 0.9742 0.7656 0.2310
Fe ×4 at 0.7709 0.7695 0.4906
O ×4 at 0.8778 0.9048 0.3705
F ×4 at 0.6080 0.7281 0.1283
F ×4 at 0.8435 0.4136 0.8735
F ×4 at 0.6760 0.4029 0.1240
F ×4 at 0.6239 0.9003 0.6362
F ×4 at 0.4034 0.7646 0.3848
Volume 103.6 Å³ per formula unit, formation energy -2.796 eV/atom

LiFe8O8F8
Space group P1 (No. 1), 25 atoms in the conventional cell
Cell: a = 3.009 Å, b = 9.336 Å, c = 9.435 Å, α = 89.40 °, β = 89.98 °, γ = 89.97 °
Li ×1 at 0.9899 0.7458 0.9867
Fe ×1 at 0.9961 0.0116 0.0236
Fe ×1 at 0.9956 0.4866 0.0020
Fe ×1 at 0.4954 0.2552 0.2311
Fe ×1 at 0.4945 0.7398 0.2356
Fe ×1 at 0.9952 0.4911 0.5177
Fe ×1 at 0.9951 0.0043 0.5027
Fe ×1 at 0.4956 0.2750 0.7562
Fe ×1 at 0.4941 0.7220 0.7388
O ×1 at 0.4955 0.4001 0.0974
O ×1 at 0.4961 0.8926 0.0844
O ×1 at 0.9957 0.1506 0.1599
O ×1 at 0.9948 0.6484 0.1594
O ×1 at 0.4953 0.3924 0.5907
O ×1 at 0.9945 0.6458 0.6464
O ×1 at 0.9954 0.3519 0.8470
O ×1 at 0.4944 0.6181 0.9123
F ×1 at 0.9952 0.3558 0.3462
F ×1 at 0.9949 0.8515 0.3473
F ×1 at 0.4951 0.1153 0.4043
F ×1 at 0.4949 0.6001 0.4039
F ×1 at 0.4950 0.8937 0.5998
F ×1 at 0.9957 0.1472 0.6628
F ×1 at 0.9952 0.8594 0.8333
F ×1 at 0.4959 0.1024 0.9037
Volume 265.1 Å³ per formula unit, formation energy -2.095 eV/atom

Li4FeO3F
Space group P-1 (No. 2), 18 atoms in the conventional cell
Cell: a = 5.104 Å, b = 5.236 Å, c = 7.846 Å, α = 70.79 °, β = 80.74 °, γ = 68.44 °
Li ×2 at 0.2117 0.8218 0.2741
Li ×2 at 0.7508 0.9583 0.0491
Li ×2 at 0.7437 0.4767 0.9224
Li ×2 at 0.7643 0.7448 0.4892
Fe ×2 at 0.2157 0.5982 0.7386
O ×2 at 0.9724 0.4550 0.6850
O ×2 at 0.4822 0.3040 0.8879
O ×2 at 0.0421 0.8417 0.8723
F ×2 at 0.3506 0.8271 0.5012
Volume 92.0 Å³ per formula unit, formation energy -2.160 eV/atom

Li4FeOF4
Space group I4/m (No. 87), 20 atoms in the conventional cell
Cell: a = 6.651 Å, c = 3.898 Å
Li ×8 at 0.5889 0.7940 0.5000
Fe ×2 at 0.0000 0.0000 0.5000
O ×2 at 0.5000 0.5000 0.5000
F ×8 at 0.6021 0.8107 0.0000
Volume 86.2 Å³ per formula unit, formation energy -2.758 eV/atom

Li4FeO3F
Space group Cc (No. 9), 36 atoms in the conventional cell
Cell: a = 7.872 Å, b = 7.736 Å, c = 6.141 Å, β = 90.56 °
Li ×4 at 0.9123 0.9407 0.3043
Li ×4 at 0.1737 0.0013 0.4967
Li ×4 at 0.5193 0.1606 0.2172
Li ×4 at 0.7324 0.1216 0.4884
Fe ×4 at 0.5074 0.1919 0.7508
O ×4 at 0.4760 0.3358 0.9874
O ×4 at 0.5434 0.2909 0.4835
O ×4 at 0.6768 0.0304 0.7645
F ×4 at 0.3191 0.9856 0.2401
Volume 93.5 Å³ per formula unit, formation energy -2.164 eV/atom

Li2FeOF3
Space group C2/m (No. 12), 28 atoms in the conventional cell
Cell: a = 9.672 Å, b = 2.915 Å, c = 10.179 Å, β = 102.95 °
Li ×4 at 0.7286 0.0000 0.3894
Li ×2 at 0.0000 0.5000 0.0000
Li ×2 at 0.0000 0.5000 0.5000
Fe ×4 at 0.7263 0.0000 0.8699
O ×4 at 0.8647 0.0000 0.0575
F ×4 at 0.8740 0.0000 0.5521
F ×4 at 0.6413 0.0000 0.1710
F ×4 at 0.6514 0.0000 0.6838
Volume 69.9 Å³ per formula unit, formation energy -2.647 eV/atom

* * *

## Relaxed crystal structures (±0.7 kcal/mol per atom)

Li4FeO3F
Space group Cmc2_1 (No. 36), 36 atoms in the conventional cell
Cell: a = 7.896 Å, b = 7.140 Å, c = 6.282 Å
Li ×8 at 0.3362 0.5051 0.5022; neighbours 3 O at 1.88–1.90 Å, 1 F at 1.98 Å
Li ×8 at 0.1518 0.7333 0.7624; neighbours 3 O at 1.92–2.02 Å, 1 F at 2.05 Å
Fe ×4 at 0.0000 0.3536 0.7235; neighbours 3 O at 1.83 Å, 1 F at 2.07 Å
O ×4 at 0.0000 0.8001 0.9896; neighbours 1 Fe at 1.83 Å, 4 Li at 1.90–1.92 Å
O ×8 at 0.2071 0.4693 0.7504; neighbours 1 Fe at 1.84 Å, 4 Li at 1.88–2.02 Å
F ×4 at 0.0000 0.2051 0.0067; neighbours 4 Li at 1.98–2.05 Å, 1 Fe at 2.07 Å
Volume 88.5 Å³ per formula unit, formation energy −455 kcal/mol

---

Li3Fe2OF5
Space group P1 (No. 1), 22 atoms in the conventional cell
Cell: a = 5.099 Å, b = 5.109 Å, c = 9.281 Å, α = 100.38 °, β = 101.07 °, γ = 108.51 °
Li ×1 at 0.4462 0.5364 0.0003; neighbours 4 F at 2.03–2.11 Å, 2 O at 2.14 Å
Li ×1 at 0.3601 0.9464 0.8393; neighbours 4 F at 2.00–2.34 Å, 2 O at 2.05 Å
Li ×1 at 0.7448 0.2918 0.5005; neighbours 5 F at 1.95–2.03 Å
Li ×1 at 0.7806 0.8695 0.6498; neighbours 6 F at 1.88–2.22 Å
Li ×1 at 0.1670 0.2603 0.3555; neighbours 5 F at 1.89–2.05 Å
Li ×1 at 0.0103 0.6074 0.1594; neighbours 3 F at 1.98–2.09 Å, 2 O at 2.03–2.07 Å
Fe ×1 at 0.9465 0.0351 0.0001; neighbours 2 O at 2.00 Å, 4 F at 2.11–2.12 Å
Fe ×1 at 0.2097 0.8135 0.4998; neighbours 6 F at 1.96–2.14 Å
Fe ×1 at 0.8689 0.4609 0.8422; neighbours 2 O at 1.97–2.11 Å, 4 F at 2.06–2.21 Å
Fe ×1 at 0.5292 0.1144 0.1574; neighbours 2 O at 1.96–2.11 Å, 4 F at 2.06–2.22 Å
O ×1 at 0.6958 0.2672 0.0023; neighbours 3 Fe at 1.96–2.11 Å, 3 Li at 2.03–2.15 Å
O ×1 at 0.1762 0.7821 0.9971; neighbours 3 Fe at 1.97–2.11 Å, 3 Li at 2.05–2.14 Å
F ×1 at 0.6020 0.7072 0.8298; neighbours 3 Li at 2.00–2.22 Å, 2 Fe at 2.12 Å
F ×1 at 0.9786 0.0544 0.4998; neighbours 3 Li at 1.95–2.06 Å, 1 Fe at 1.96 Å
F ×1 at 0.1202 0.1962 0.8317; neighbours 3 Li at 2.03–2.16 Å, 2 Fe at 2.11–2.14 Å
F ×1 at 0.0095 0.6442 0.6597; neighbours 3 Li at 1.88–2.13 Å, 2 Fe at 2.12–2.21 Å
F ×1 at 0.3832 0.0194 0.3407; neighbours 2 Li at 1.90–2.03 Å, 2 Fe at 2.06–2.13 Å
F ×1 at 0.5829 0.1320 0.6622; neighbours 3 Li at 1.92–2.34 Å, 2 Fe at 2.06–2.14 Å
F ×1 at 0.4526 0.5836 0.5007; neighbours 2 Li at 1.89–1.92 Å, 1 Fe at 1.96 Å
F ×1 at 0.2740 0.3765 0.1694; neighbours 3 Li at 2.04–2.11 Å, 2 Fe at 2.11–2.15 Å
F ×1 at 0.8960 0.4430 0.3382; neighbours 3 Li at 1.90–2.09 Å, 2 Fe at 2.13–2.22 Å
F ×1 at 0.7751 0.8491 0.1639; neighbours 2 Li at 1.98–2.03 Å, 2 Fe at 2.12 Å
Volume 108.7 Å³ per formula unit, formation energy −653 kcal/mol

---

Li2FeO2F
Space group C2/c (No. 15), 48 atoms in the conventional cell
Cell: a = 5.030 Å, b = 8.892 Å, c = 9.659 Å, β = 100.76 °
Li ×8 at 0.2594 0.5590 0.0024; neighbours 4 O at 2.04–2.12 Å, 2 F at 2.24–2.26 Å
Li ×4 at 0.2500 0.7500 0.5000; neighbours 2 F at 2.03 Å, 4 O at 2.06–2.11 Å
Li ×4 at 0.0000 0.9271 0.2500; neighbours 4 O at 2.05–2.07 Å, 2 F at 2.15 Å
Fe ×4 at 0.0000 0.7535 0.7500; neighbours 4 O at 1.95–2.00 Å, 2 F at 2.05 Å
Fe ×4 at 0.0000 0.5590 0.2500; neighbours 4 O at 1.90–1.96 Å, 2 F at 2.22 Å
O ×8 at 0.3610 0.5944 0.3639; neighbours 2 Fe at 1.95 Å, 4 Li at 2.04–2.12 Å
O ×8 at 0.1126 0.5890 0.6315; neighbours 2 Fe at 1.90–2.00 Å, 4 Li at 2.04–2.11 Å
F ×8 at 0.1225 0.7479 0.1260; neighbours 4 Li at 2.03–2.26 Å, 2 Fe at 2.05–2.22 Å
Volume 53.1 Å³ per formula unit, formation energy −313 kcal/mol

---

LiFe7O6F10
Space group P2 (No. 3), 24 atoms in the conventional cell
Cell: a = 4.499 Å, b = 11.102 Å, c = 4.996 Å, β = 90.81 °
Li ×1 at 0.0000 0.3293 0.0000; neighbours 6 F at 1.89–2.09 Å
Fe ×1 at 0.0000 0.1597 0.5000; neighbours 2 O at 1.88 Å, 4 F at 1.99–2.08 Å
Fe ×1 at 0.5000 0.4325 0.5000; neighbours 2 O at 1.95 Å, 4 F at 1.96 Å
Fe ×1 at 0.0000 0.6704 0.5000; neighbours 4 O at 1.94–2.04 Å, 2 F at 2.02 Å
Fe ×1 at 0.5000 0.9170 0.5000; neighbours 4 O at 1.95–2.07 Å, 2 F at 2.01 Å
Fe ×1 at 0.5000 0.0885 0.0000; neighbours 4 F at 1.91–2.08 Å, 2 O at 1.92 Å
Fe ×1 at 0.5000 0.5690 0.0000; neighbours 2 O at 1.92 Å, 4 F at 1.97 Å
Fe ×1 at 0.0000 0.8279 0.0000; neighbours 2 O at 1.92 Å, 4 F at 1.93–2.03 Å
O ×2 at 0.7234 0.0587 0.3234; neighbours 3 Fe at 1.88–2.07 Å
O ×2 at 0.7302 0.5579 0.3258; neighbours 3 Fe at 1.92–1.95 Å
O ×2 at 0.7751 0.8089 0.3217; neighbours 3 Fe at 1.92–2.04 Å
F ×2 at 0.7598 0.3063 0.3508; neighbours 2 Fe at 1.98–2.08 Å, 1 Li at 2.09 Å
F ×2 at 0.7749 0.1946 0.8317; neighbours 2 Fe at 1.91–1.99 Å, 1 Li at 1.99 Å
F ×2 at 0.7348 0.4391 0.8343; neighbours 1 Li at 1.89 Å, 2 Fe at 1.96 Å
F ×2 at 0.7605 0.6909 0.8367; neighbours 3 Fe at 1.97–2.03 Å
F ×2 at 0.7359 0.9452 0.8380; neighbours 3 Fe at 1.93–2.08 Å
Volume 249.5 Å³ per formula unit, formation energy −1225 kcal/mol

---

LiFe8O12F4
Space group P-1 (No. 2), 25 atoms in the conventional cell
Cell: a = 5.873 Å, b = 6.212 Å, c = 7.713 Å, α = 90.65 °, β = 111.55 °, γ = 90.04 °
Li ×1 at 0.5000 0.0000 0.0000; neighbours 4 O at 1.89–2.15 Å, 2 F at 2.04 Å
Fe ×2 at 0.3529 0.7438 0.7274; neighbours 4 O at 1.77–1.91 Å, 2 F at 2.02–2.24 Å
Fe ×2 at 0.8733 0.7550 0.7534; neighbours 4 O at 1.87–1.96 Å, 2 F at 2.08–2.12 Å
Fe ×2 at 0.5944 0.2536 0.6869; neighbours 5 O at 1.89–1.96 Å
Fe ×2 at 0.1189 0.2556 0.7539; neighbours 4 O at 1.91–1.99 Å, 2 F at 2.06–2.08 Å
O ×2 at 0.5340 0.7458 0.5769; neighbours 3 Fe at 1.84–1.96 Å
O ×2 at 0.3706 0.4511 0.7418; neighbours 3 Fe at 1.82–1.95 Å
O ×2 at 0.8693 0.4526 0.7527; neighbours 3 Fe at 1.88–1.94 Å
O ×2 at 0.3736 0.0506 0.7411; neighbours 1 Li at 1.89 Å, 3 Fe at 1.91–1.99 Å
O ×2 at 0.8647 0.0558 0.7426; neighbours 3 Fe at 1.87–1.93 Å
O ×2 at 0.2157 0.7613 0.8961; neighbours 2 Fe at 1.77–1.91 Å, 1 Li at 2.15 Å
F ×2 at 0.0093 0.7463 0.5337; neighbours 3 Fe at 2.02–2.12 Å
F ×2 at 0.7212 0.7690 0.9577; neighbours 1 Li at 2.04 Å, 3 Fe at 2.08–2.24 Å
Volume 261.7 Å³ per formula unit, formation energy −992 kcal/mol

---

Li4Fe7O2F14
Space group P-1 (No. 2), 27 atoms in the conventional cell
Cell: a = 5.047 Å, b = 5.949 Å, c = 10.430 Å, α = 92.89 °, β = 90.91 °, γ = 90.82 °
Li ×2 at 0.5462 0.2292 0.0805; neighbours 4 F at 1.80–1.94 Å
Li ×2 at 0.0247 0.7389 0.4057; neighbours 1 O at 1.84 Å, 3 F at 1.88–1.92 Å
Fe ×1 at 0.0000 0.5000 0.0000; neighbours 6 F at 1.98–2.14 Å
Fe ×2 at 0.5012 0.7404 0.2396; neighbours 1 O at 1.95 Å, 5 F at 1.97–2.30 Å
Fe ×2 at 0.9889 0.2296 0.2604; neighbours 6 F at 1.99–2.20 Å
Fe ×1 at 0.5000 0.0000 0.5000; neighbours 2 O at 1.94 Å, 4 F at 2.20–2.25 Å
Fe ×1 at 0.5000 0.5000 0.5000; neighbours 2 O at 1.93 Å, 4 F at 2.20–2.26 Å
O ×2 at 0.6603 0.7438 0.4112; neighbours 1 Li at 1.84 Å, 3 Fe at 1.93 Å
F ×2 at 0.3016 0.7209 0.0757; neighbours 1 Li at 1.85 Å, 2 Fe at 1.97–2.11 Å
F ×2 at 0.1921 0.2619 0.0885; neighbours 1 Li at 1.80 Å, 2 Fe at 1.98–2.10 Å
F ×2 at 0.7122 0.0235 0.1795; neighbours 1 Li at 1.84 Å, 2 Fe at 1.99–2.11 Å
F ×2 at 0.7495 0.4777 0.1624; neighbours 1 Li at 1.94 Å, 3 Fe at 2.14–2.20 Å
F ×2 at 0.2153 0.4907 0.3304; neighbours 1 Li at 1.92 Å, 3 Fe at 2.01–2.30 Å
F ×2 at 0.2145 0.9730 0.3315; neighbours 1 Li at 1.88 Å, 3 Fe at 2.08–2.25 Å
F ×2 at 0.7910 0.2484 0.4357; neighbours 1 Li at 1.88 Å, 3 Fe at 2.10–2.20 Å
Volume 312.7 Å³ per formula unit, formation energy −1542 kcal/mol